Ternary sulfides from ZnS and sulfides of the 3d metals (computed, ±0.18 eV)

element	reaction	reaction energy per formula unit formed (eV)
Mn	MnS + 3 ZnS -> Zn3MnS4	0.08
Fe	FeS + 3 ZnS -> Zn3FeS4	0.05
Co	CoS + 3 ZnS -> Zn3CoS4	0.02


Ternary nitrides from NH3 and nitrides of the alkaline earth metals (±0.2 eV)

element: Be, Mg, Ca, Sr
reaction: Be3N2 + 4 NH3 → 3 BeH4N2, Mg3N2 + 4 NH3 → 3 MgH4N2, Ca3N2 + 4 NH3 → 3 CaH4N2, Sr3N2 + 4 NH3 → 3 SrH4N2
reaction energy per formula unit formed (eV): -0.51, -0.78, -1.39, -1.59
change in volume (%): -4.4, 3.7, -8.1, 0.2


Ternary oxides from MoO3 and oxides of the lanthanides (±0.15 eV)

{"element": "La", "reaction": "La2O3 + MoO3 ⟶ La2MoO6", "energy per formula unit of product (eV)": "-1.87"}
{"element": "Pr", "reaction": "Pr2O3 + MoO3 ⟶ Pr2MoO6", "energy per formula unit of product (eV)": "-1.75"}
{"element": "Nd", "reaction": "Nd2O3 + MoO3 ⟶ Nd2MoO6", "energy per formula unit of product (eV)": "-1.62"}
{"element": "Sm", "reaction": "Sm2O3 + MoO3 ⟶ Sm2MoO6", "energy per formula unit of product (eV)": "-1.59"}
{"element": "Eu", "reaction": "Eu2O3 + MoO3 ⟶ Eu2MoO6", "energy per formula unit of product (eV)": "-1.41"}
{"element": "Gd", "reaction": "Gd2O3 + MoO3 ⟶ Gd2MoO6", "energy per formula unit of product (eV)": "-1.47"}
{"element": "Tb", "reaction": "Tb2O3 + MoO3 ⟶ Tb2MoO6", "energy per formula unit of product (eV)": "-1.40"}
{"element": "Dy", "reaction": "Dy2O3 + MoO3 ⟶ Dy2MoO6", "energy per formula unit of product (eV)": "-1.36"}
{"element": "Ho", "reaction": "Ho2O3 + MoO3 ⟶ Ho2MoO6", "energy per formula unit of product (eV)": "-1.29"}
{"element": "Er", "reaction": "Er2O3 + MoO3 ⟶ Er2MoO6", "energy per formula unit of product (eV)": "-1.24"}
{"element": "Tm", "reaction": "Tm2O3 + MoO3 ⟶ Tm2MoO6", "energy per formula unit of product (eV)": "-1.14"}
{"element": "Lu", "reaction": "Lu2O3 + MoO3 ⟶ Lu2MoO6", "energy per formula unit of product (eV)": "-0.88"}